Crystal structures (calculated, from a machine-learned potential, ±3 kJ/mol per atom)

### Ba2Mg4La6Ti3WO24
Space group R-3 (No. 148), 240 atoms in the conventional cell
Cell: a = 5.579 Å, c = 112.914 Å
Ba ×6 at 0.3333 0.6667 0.5102
Ba ×6 at 0.6667 0.3333 0.8023
La ×6 at 0.3333 0.6667 0.7544
La ×6 at 0.0000 0.0000 0.7159
La ×6 at 0.3333 0.6667 0.7871
La ×6 at 0.6667 0.3333 0.6765
La ×6 at 0.6667 0.3333 0.7366
La ×6 at 0.3333 0.6667 0.6372
Mg ×6 at 0.0000 0.0000 0.7452
Mg ×6 at 0.0000 0.0000 0.7690
Mg ×3 at 0.6667 0.3333 0.8333
Mg ×6 at 0.6667 0.3333 0.7062
Mg ×3 at 0.3333 0.6667 0.6667
Ti ×6 at 0.6667 0.3333 0.7670
Ti ×6 at 0.3333 0.6667 0.7255
Ti ×6 at 0.0000 0.0000 0.6864
W ×6 at 0.6667 0.3333 0.5211
O ×18 at 0.8292 0.6569 0.5110
O ×18 at 0.1627 0.3231 0.8028
O ×18 at 0.6652 0.6342 0.7754
O ×18 at 0.9032 0.6540 0.7557
O ×18 at 0.2409 0.8974 0.7355
O ×18 at 0.5627 0.9868 0.7159
O ×18 at 0.9069 0.2314 0.6960
O ×18 at 0.2291 0.3216 0.6766
Volume 507.3 Å³ per formula unit, formation energy -13149 kJ/mol

---

### Ba2Mg2La2TiWO12
Space group P-1 (No. 2), 60 atoms in the conventional cell
Cell: a = 5.610 Å, b = 5.617 Å, c = 27.519 Å, α = 89.75 °, β = 89.93 °, γ = 60.22 °
Ba ×2 at 0.6640 0.6780 0.7862
Ba ×2 at 0.3331 0.3351 0.9570
Ba ×2 at 0.0021 0.9939 0.1274
La ×2 at 0.6658 0.6414 0.2972
La ×2 at 0.3374 0.3233 0.4579
La ×2 at 0.9982 0.0013 0.6224
Mg ×2 at 0.9992 0.0058 0.7441
Mg ×2 at 0.6658 0.6698 0.9145
Mg ×2 at 0.3317 0.3378 0.5806
Ti ×2 at 0.3393 0.3176 0.3369
Ti ×1 at 0.0000 0.0000 0.5000
W ×2 at 0.3288 0.3447 0.8295
W ×1 at 0.0000 0.0000 0.0000
O ×2 at 0.4934 0.0132 0.8679
O ×2 at 0.1637 0.2019 0.7857
O ×2 at 0.6382 0.1946 0.7854
O ×2 at 0.0150 0.4908 0.8712
O ×2 at 0.5005 0.4881 0.8710
O ×2 at 0.1673 0.6765 0.7935
O ×2 at 0.1617 0.6748 0.0394
O ×2 at 0.8366 0.8451 0.9589
O ×2 at 0.3183 0.8447 0.9588
O ×2 at 0.5100 0.9442 0.3636
O ×2 at 0.1219 0.2259 0.2949
O ×2 at 0.6486 0.1932 0.2941
O ×2 at 0.0411 0.4482 0.3845
O ×2 at 0.5411 0.4203 0.3834
O ×2 at 0.1787 0.6882 0.3067
O ×2 at 0.7964 0.9070 0.4533
O ×2 at 0.1818 0.6232 0.5257
O ×2 at 0.2919 0.8934 0.4522
Volume 250.9 Å³ per formula unit, formation energy -6387 kJ/mol

---

### NaBaLaMnO6
Space group P1 (No. 1), 40 atoms in the conventional cell
Cell: a = 8.070 Å, b = 8.369 Å, c = 8.429 Å, α = 89.88 °, β = 89.10 °, γ = 89.81 °
Ba ×1 at 0.9908 0.9949 0.9981
Ba ×1 at 0.4885 0.4987 0.4935
Ba ×1 at 0.5078 0.4898 0.0060
Ba ×1 at 0.0062 0.9831 0.5064
Na ×1 at 0.9916 0.4994 0.5827
Na ×1 at 0.4525 0.0125 0.4703
Na ×1 at 0.4887 0.0153 0.0794
Na ×1 at 0.9724 0.4877 0.9524
La ×1 at 0.7304 0.2318 0.7362
La ×1 at 0.2142 0.2686 0.2427
La ×1 at 0.2813 0.7583 0.7612
La ×1 at 0.7458 0.7462 0.2587
Mn ×1 at 0.2496 0.7591 0.2366
Mn ×1 at 0.7660 0.7417 0.7694
Mn ×1 at 0.7388 0.2490 0.2617
Mn ×1 at 0.2426 0.2484 0.7651
O ×1 at 0.0350 0.7473 0.2397
O ×1 at 0.9872 0.7209 0.7683
O ×1 at 0.9408 0.2762 0.1440
O ×1 at 0.0273 0.2692 0.7685
O ×1 at 0.3213 0.7769 0.0406
O ×1 at 0.3081 0.2305 0.9619
O ×1 at 0.7124 0.7575 0.9717
O ×1 at 0.7198 0.2276 0.0247
O ×1 at 0.2244 0.9941 0.2486
O ×1 at 0.7690 0.0241 0.2671
O ×1 at 0.2162 0.0209 0.7512
O ×1 at 0.7910 0.9690 0.7530
O ×1 at 0.4603 0.7820 0.3230
O ×1 at 0.5638 0.7622 0.6739
O ×1 at 0.5217 0.2330 0.2726
O ×1 at 0.4497 0.2234 0.6586
O ×1 at 0.2502 0.7503 0.4720
O ×1 at 0.2310 0.2621 0.5269
O ×1 at 0.7846 0.7244 0.5369
O ×1 at 0.8197 0.2670 0.4546
O ×1 at 0.2760 0.5338 0.2332
O ×1 at 0.7099 0.4769 0.2479
O ×1 at 0.2753 0.4771 0.7692
O ×1 at 0.7380 0.5091 0.7716
Volume 142.3 Å³ per formula unit, formation energy -2132 kJ/mol

---

### Ba2LaMn2O7
Space group Cmmm (No. 65), 48 atoms in the conventional cell
Cell: a = 5.551 Å, b = 20.626 Å, c = 5.551 Å
Ba ×4 at 0.0000 0.1817 0.0000
Ba ×4 at 0.5000 0.1816 0.5000
La ×2 at 0.5000 0.5000 0.0000
La ×2 at 0.0000 0.5000 0.5000
Mn ×4 at 0.0000 0.4070 0.0000
Mn ×4 at 0.5000 0.4064 0.5000
O ×2 at 0.0000 0.0000 0.5000
O ×2 at 0.5000 0.0000 0.0000
O ×4 at 0.0000 0.3144 0.0000
O ×4 at 0.5000 0.3141 0.5000
O ×16 at 0.7543 0.4131 0.2457
Volume 158.9 Å³ per formula unit, formation energy -3281 kJ/mol

---

### BaLaMn2O6
Space group Fm-3m (No. 225), 40 atoms in the conventional cell
Cell: a = 7.767 Å
Ba ×4 at 0.0000 0.0000 0.0000
La ×4 at 0.0000 0.0000 0.5000
Mn ×8 at 0.7500 0.2500 0.7500
O ×24 at 0.2500 0.2500 0.5000
Volume 117.1 Å³ per formula unit, formation energy -2646 kJ/mol

---

### Ba2LaMn2O7
Space group I4/mmm (No. 139), 24 atoms in the conventional cell
Cell: a = 3.920 Å, c = 20.649 Å
Ba ×4 at 0.5000 0.5000 0.1818
La ×2 at 0.0000 0.0000 0.5000
Mn ×4 at 0.5000 0.5000 0.4067
O ×4 at 0.5000 0.5000 0.3142
O ×8 at 0.0000 0.5000 0.4131
O ×2 at 0.5000 0.5000 0.5000
Volume 158.6 Å³ per formula unit, formation energy -3281 kJ/mol

---

### BaLa3Mn4O12
Space group R-3c (No. 167), 120 atoms in the conventional cell
Cell: a = 11.027 Å, c = 13.378 Å
Ba ×6 at 0.0000 0.0000 0.7500
La ×18 at 0.3333 0.1635 0.4167
Mn ×18 at 0.0000 0.5000 0.5000
Mn ×6 at 0.0000 0.0000 0.5000
O ×18 at 0.7599 0.0000 0.2500
O ×36 at 0.8294 0.8935 0.4208
O ×18 at 0.3333 0.3946 0.4167
Volume 234.8 Å³ per formula unit, formation energy -5578 kJ/mol

---

### BaLaMn2O6
Space group P4/mmm (No. 123), 10 atoms in the conventional cell
Cell: a = 3.887 Å, c = 7.766 Å
Ba ×1 at 0.0000 0.0000 0.0000
La ×1 at 0.0000 0.0000 0.5000
Mn ×2 at 0.5000 0.5000 0.7485
O ×4 at 0.0000 0.5000 0.7313
O ×1 at 0.5000 0.5000 0.0000
O ×1 at 0.5000 0.5000 0.5000
Volume 117.3 Å³ per formula unit, formation energy -2685 kJ/mol